Crystal structures (calculated, from a machine-learned potential, ±5 kJ/mol per atom)

### K4CaU3O12
Space group Im-3m (No. 229), 40 atoms in the conventional cell
Cell: a = 8.564 Å
K ×8 at 0.2500 0.7500 0.2500; neighbours 12 O at 3.03 Å
Ca ×2 at 0.5000 0.5000 0.5000; neighbours 6 O at 2.34 Å
U ×6 at 0.5000 0.0000 0.5000; neighbours 6 O at 1.94–2.14 Å
O ×12 at 0.5000 0.0000 0.2500; neighbours 2 U at 2.14 Å, 4 K at 3.03 Å
O ×12 at 0.0000 0.0000 0.7266; neighbours 1 U at 1.94 Å, 1 Ca at 2.34 Å, 4 K at 3.03 Å
Volume 314.0 Å³ per formula unit, formation energy -5942 kJ/mol

### K4CaV6O16
Space group P1 (No. 1), 27 atoms in the conventional cell
Cell: a = 5.363 Å, b = 8.732 Å, c = 8.811 Å, α = 88.53 °, β = 88.20 °, γ = 85.44 °
K ×1 at 0.8624 0.8759 0.3172; neighbours 9 O at 2.65–3.41 Å
K ×1 at 0.8626 0.4990 0.3045; neighbours 9 O at 2.57–3.50 Å
K ×1 at 0.8216 0.6438 0.8057; neighbours 9 O at 2.67–3.14 Å
K ×1 at 0.8344 0.1789 0.6416; neighbours 8 O at 2.74–3.14 Å
Ca ×1 at 0.8300 0.2158 0.0795; neighbours 6 O at 2.28–2.52 Å
V ×1 at 0.3654 0.6198 0.1214; neighbours 4 O at 1.63–1.81 Å
V ×1 at 0.3572 0.8673 0.6210; neighbours 4 O at 1.65–1.77 Å
V ×1 at 0.3781 0.3492 0.8782; neighbours 4 O at 1.68–1.94 Å
V ×1 at 0.3647 0.1656 0.3532; neighbours 4 O at 1.71–1.87 Å
V ×1 at 0.4057 0.9833 0.0039; neighbours 5 O at 1.63–1.98 Å
V ×1 at 0.3570 0.5027 0.5239; neighbours 5 O at 1.62–1.99 Å
O ×1 at 0.0622 0.4901 0.5659; neighbours 1 V at 1.62 Å, 3 K at 2.57–3.12 Å
O ×1 at 0.1023 0.0005 0.0326; neighbours 1 V at 1.63 Å, 1 Ca at 2.32 Å, 1 K at 3.00 Å
O ×1 at 0.4611 0.0158 0.5002; neighbours 2 V at 1.77–1.87 Å, 2 K at 2.86–2.88 Å
O ×1 at 0.5268 0.4484 0.0440; neighbours 2 V at 1.81–1.94 Å, 1 Ca at 2.52 Å, 2 K at 3.02–3.14 Å
O ×1 at 0.0566 0.1976 0.3082; neighbours 1 V at 1.71 Å, 1 Ca at 2.38 Å, 3 K at 2.75–3.14 Å
O ×1 at 0.0680 0.3372 0.9025; neighbours 1 V at 1.68 Å, 1 Ca at 2.28 Å, 2 K at 3.01–3.06 Å
O ×1 at 0.0804 0.6440 0.0601; neighbours 1 V at 1.63 Å, 3 K at 2.67–3.21 Å
O ×1 at 0.0505 0.8705 0.6116; neighbours 1 V at 1.65 Å, 3 K at 2.81–2.90 Å
O ×1 at 0.5077 0.3243 0.4225; neighbours 2 V at 1.77–1.92 Å, 2 K at 2.70–2.85 Å
O ×1 at 0.5023 0.6920 0.5609; neighbours 2 V at 1.75–1.92 Å, 3 K at 2.80–3.33 Å
O ×1 at 0.4453 0.8893 0.8028; neighbours 2 V at 1.70–1.97 Å, 1 K at 2.82 Å
O ×1 at 0.5306 0.7799 0.0843; neighbours 2 V at 1.73–1.97 Å, 3 K at 2.94–3.50 Å
O ×1 at 0.5444 0.1560 0.9046; neighbours 2 V at 1.86–1.91 Å, 1 Ca at 2.30 Å, 1 K at 2.76 Å
O ×1 at 0.5252 0.0734 0.1892; neighbours 2 V at 1.83–1.98 Å, 1 Ca at 2.31 Å, 1 K at 2.65 Å
O ×1 at 0.5052 0.4247 0.7111; neighbours 2 V at 1.74–1.94 Å, 2 K at 2.74–2.81 Å
O ×1 at 0.3345 0.5904 0.3137; neighbours 2 V at 1.71–1.99 Å, 3 K at 2.72–3.41 Å
Volume 411.0 Å³ per formula unit, formation energy -6470 kJ/mol

### K4CaW3O12
Space group R3m (No. 160), 60 atoms in the conventional cell
Cell: a = 11.540 Å, c = 7.118 Å
K ×9 at 0.4997 0.5003 0.4880; neighbours 12 O at 2.69–3.16 Å
K ×3 at 0.3333 0.6667 0.1569; neighbours 12 O at 2.68–3.11 Å
Ca ×3 at 0.3333 0.6667 0.6710; neighbours 6 O at 2.30–2.33 Å
W ×9 at 0.6522 0.8261 0.3025; neighbours 6 O at 1.80–2.30 Å
O ×18 at 0.0866 0.6731 0.1699; neighbours 2 W at 1.80–2.30 Å, 4 K at 2.85–2.95 Å
O ×9 at 0.4225 0.8451 0.8751; neighbours 1 W at 1.82 Å, 1 Ca at 2.30 Å, 4 K at 2.68–3.16 Å
O ×9 at 0.5684 0.1368 0.1630; neighbours 1 W at 1.84 Å, 1 Ca at 2.33 Å, 4 K at 2.69–3.11 Å
Volume 273.7 Å³ per formula unit, formation energy -4736 kJ/mol

### KCaYWO6
Space group F-43m (No. 216), 40 atoms in the conventional cell
Cell: a = 8.206 Å
K ×4 at 0.5000 0.5000 0.5000; neighbours 12 O at 2.90 Å
Ca ×4 at 0.0000 0.0000 0.0000; neighbours 12 O at 2.90 Å
Y ×4 at 0.7500 0.2500 0.2500; neighbours 6 O at 2.20 Å
W ×4 at 0.7500 0.7500 0.2500; neighbours 6 O at 1.91 Å
O ×24 at 0.7500 0.9825 0.2500; neighbours 1 W at 1.91 Å, 1 Y at 2.20 Å, 2 Ca at 2.90 Å, 2 K at 2.90 Å
Volume 138.2 Å³ per formula unit, formation energy -2787 kJ/mol

### K8CaTe6
Space group I-4 (No. 82), 30 atoms in the conventional cell
Cell: a = 13.272 Å, c = 6.174 Å
K ×8 at 0.4101 0.7718 0.2661; neighbours 7 K at 3.49–4.61 Å, 6 Te at 3.51–3.63 Å, 1 Ca at 4.14 Å
K ×8 at 0.4124 0.2228 0.7360; neighbours 7 K at 3.49–4.50 Å, 6 Te at 3.55–3.67 Å, 1 Ca at 4.19 Å
Ca ×2 at 0.0000 0.0000 0.5000; neighbours 4 Te at 3.11 Å, 8 K at 4.14–4.19 Å
Te ×8 at 0.3517 0.3513 0.2253; neighbours 1 Ca at 3.11 Å, 8 K at 3.54–3.67 Å
Te ×4 at 0.5000 0.0000 0.0216; neighbours 1 Te at 2.82 Å, 8 K at 3.51–3.63 Å
Volume 543.7 Å³ per formula unit, formation energy -1779 kJ/mol

### CaLa
Space group P-6m2 (No. 187), 2 atoms in the conventional cell
Cell: a = 3.785 Å, c = 6.347 Å
Ca ×1 at 0.3333 0.6667 0.5000; neighbours 6 Ca at 3.79 Å, 6 La at 3.85 Å
La ×1 at 0.0000 0.0000 0.0000; neighbours 6 La at 3.79 Å, 6 Ca at 3.85 Å
Volume 78.7 Å³ per formula unit, formation energy 14 kJ/mol

### CaMg14La
Space group Pmm2 (No. 25), 16 atoms in the conventional cell
Cell: a = 7.070 Å, b = 7.169 Å, c = 7.803 Å
Ca ×1 at 0.5000 0.0000 0.1286; neighbours 13 Mg at 3.30–3.84 Å
La ×1 at 0.0000 0.5000 0.1215; neighbours 14 Mg at 3.31–3.97 Å
Mg ×1 at 0.5000 0.0000 0.6203; neighbours 8 Mg at 3.08 Å, 1 Ca at 3.84 Å
Mg ×1 at 0.0000 0.5000 0.6299; neighbours 8 Mg at 3.09 Å, 2 La at 3.84–3.97 Å
Mg ×1 at 0.0000 0.0000 0.1512; neighbours 9 Mg at 3.26–3.37 Å, 2 Ca at 3.54 Å, 2 La at 3.59 Å
Mg ×1 at 0.0000 0.0000 0.5689; neighbours 9 Mg at 3.07–3.26 Å
Mg ×1 at 0.5000 0.5000 0.0984; neighbours 9 Mg at 3.25–3.37 Å, 2 La at 3.54 Å, 2 Ca at 3.59 Å
Mg ×1 at 0.5000 0.5000 0.6817; neighbours 9 Mg at 3.07–3.25 Å
Mg ×4 at 0.7271 0.7234 0.3979; neighbours 8 Mg at 3.07–3.37 Å, 1 Ca at 3.31 Å, 1 La at 3.31 Å
Mg ×4 at 0.7717 0.7771 0.8519; neighbours 8 Mg at 3.07–3.37 Å, 1 Ca at 3.30 Å, 1 La at 3.31 Å
Volume 395.5 Å³ per formula unit, formation energy -51 kJ/mol

### CaMg14La
Space group P-6m2 (No. 187), 16 atoms in the conventional cell
Cell: a = 6.691 Å, c = 10.398 Å
Ca ×1 at 0.0000 0.0000 0.0000; neighbours 12 Mg at 3.28–3.35 Å
La ×1 at 0.0000 0.0000 0.5000; neighbours 12 Mg at 3.28–3.35 Å
Mg ×3 at 0.0055 0.5027 0.0000; neighbours 10 Mg at 3.21–3.40 Å, 2 Ca at 3.35 Å
Mg ×3 at 0.0128 0.5064 0.5000; neighbours 10 Mg at 3.20–3.47 Å, 2 La at 3.35 Å
Mg ×6 at 0.1724 0.8276 0.2498; neighbours 10 Mg at 3.20–3.46 Å, 1 Ca at 3.28 Å, 1 La at 3.28 Å
Mg ×2 at 0.6667 0.3333 0.2557; neighbours 12 Mg at 3.24–3.35 Å
Volume 403.2 Å³ per formula unit, formation energy 11 kJ/mol

Crystal structures (±0.05 eV/atom)

CaPtSn
Space group Pnma (No. 62), 12 atoms in the conventional cell
Cell: a = 7.267 Å, b = 4.561 Å, c = 7.898 Å
Ca ×4 at 0.4846 0.7500 0.6884; neighbours 6 Pt at 3.04–3.66 Å, 6 Sn at 3.23–3.35 Å, 4 Ca at 3.76 Å
Sn ×4 at 0.8304 0.7500 0.4238; neighbours 4 Pt at 2.68–2.77 Å, 6 Ca at 3.23–3.35 Å
Pt ×4 at 0.7103 0.7500 0.1025; neighbours 4 Sn at 2.68–2.77 Å, 6 Ca at 3.04–3.66 Å
Volume 65.4 Å³ per formula unit, formation energy -0.916 eV/atom

Ca2Mn3O8
Space group P6_3mc (No. 186), 26 atoms in the conventional cell
Cell: a = 5.846 Å, c = 10.457 Å
Ca ×2 at 0.6667 0.3333 0.0241; neighbours 6 O at 2.28–2.37 Å
Ca ×2 at 0.6667 0.3333 0.4369; neighbours 4 O at 2.13–2.24 Å
Mn ×6 at 0.6719 0.8359 0.2460; neighbours 6 O at 1.87–1.98 Å
O ×6 at 0.8468 0.1532 0.1544; neighbours 2 Mn at 1.87 Å, 1 Ca at 2.28 Å
O ×6 at 0.5211 0.4789 0.8462; neighbours 2 Mn at 1.92 Å, 2 Ca at 2.13–2.37 Å
O ×2 at 0.0000 0.0000 0.3417; neighbours 3 Mn at 1.94 Å
O ×2 at 0.3333 0.6667 0.1511; neighbours 3 Mn at 1.98 Å, 1 Ca at 2.24 Å
Volume 154.7 Å³ per formula unit, formation energy -2.295 eV/atom
Same arrangement of atoms: Ca2Ti3O8, Ca2Cr3O8, Ca2Ni3O8, Ca2Co3O8

Ca3L, L = Eu, Tb, Dy and Lu, space group P6_3/mmc (No. 194)

compound: Ca3Eu, Ca3Tb, Ca3Dy, Ca3Lu
a (Å): 7.959, 7.651, 7.636, 7.570
c (Å): 6.515, 6.244, 6.239, 6.273
L–Ca distance (Å): 3.98, 3.80, 3.79, 3.79
formation energy from the elements (eV/atom): 0.018, 0.156, 0.164, 0.174

Crystal structures

Ca
Space group Fm-3m (No. 225), 4 atoms in the conventional cell
Cell: a = 5.545 Å
Ca ×4 at 0.5000 0.5000 0.0000; neighbours 12 Ca at 3.92 Å
Volume 42.6 Å³ per formula unit, formation energy 0.000 eV/atom

---

LiMg2Pb
Space group Fm-3m (No. 225), 16 atoms in the conventional cell
Cell: a = 7.097 Å
Li ×4 at 0.0000 0.0000 0.0000; neighbours 8 Mg at 3.07 Å
Mg ×8 at 0.2500 0.7500 0.2500; neighbours 4 Pb at 3.07 Å, 4 Li at 3.07 Å
Pb ×4 at 0.5000 0.0000 0.0000; neighbours 8 Mg at 3.07 Å
Volume 89.4 Å³ per formula unit, formation energy −0.111 eV/atom

---

Ba2MgLuNbO6
Space group Immm (No. 71), 22 atoms in the conventional cell
Cell: a = 5.851 Å, b = 6.130 Å, c = 9.130 Å
Ba ×4 at 0.5000 0.5000 0.6907; neighbours 12 O at 2.85–3.45 Å
Lu ×2 at 0.0000 0.5000 0.0000; neighbours 6 O at 2.14–2.36 Å
Mg ×2 at 0.5000 0.5000 0.0000; neighbours 4 O at 1.98 Å
Nb ×2 at 0.0000 0.5000 0.5000; neighbours 6 O at 2.11–2.20 Å
O ×8 at 0.2312 0.2356 0.5000; neighbours 1 Mg at 1.98 Å, 1 Nb at 2.11 Å, 1 Lu at 2.14 Å, 4 Ba at 2.85–3.45 Å
O ×4 at 0.0000 0.5000 0.7414; neighbours 1 Nb at 2.20 Å, 1 Lu at 2.36 Å, 4 Ba at 2.96–3.13 Å
Volume 163.7 Å³ per formula unit, formation energy −2.779 eV/atom

---

U3P2O18
Space group P2_1/c (No. 14), 92 atoms in the conventional cell
Cell: a = 16.829 Å, b = 13.243 Å, c = 7.093 Å, β = 90.10 °
U ×4 at 0.0164 0.6755 0.7491; neighbours 7 O at 1.77–2.51 Å
U ×4 at 0.4818 0.8249 0.2468; neighbours 7 O at 1.77–2.52 Å
U ×4 at 0.2496 0.9434 0.7512; neighbours 6 O at 1.78–2.81 Å
P ×4 at 0.0323 0.9127 0.7483; neighbours 4 O at 1.51–1.54 Å
P ×4 at 0.4665 0.5871 0.2454; neighbours 4 O at 1.51–1.54 Å
O ×4 at 0.1215 0.6808 0.7507; neighbours 1 U at 1.77 Å
O ×4 at 0.3768 0.8203 0.2490; neighbours 1 U at 1.77 Å
O ×4 at 0.9784 0.0038 0.7481; neighbours 1 P at 1.51 Å, 1 U at 2.28 Å
O ×4 at 0.5209 0.4966 0.2479; neighbours 1 P at 1.51 Å, 1 U at 2.27 Å
O ×4 at 0.0159 0.8416 0.5806; neighbours 1 P at 1.54 Å, 2 U at 2.36–2.50 Å
O ×4 at 0.4831 0.6586 0.0785; neighbours 1 P at 1.54 Å, 2 U at 2.36–2.51 Å
O ×4 at 0.0173 0.8424 0.9176; neighbours 1 P at 1.54 Å, 2 U at 2.36–2.51 Å
O ×4 at 0.4799 0.6577 0.4153; neighbours 1 P at 1.54 Å, 2 U at 2.36–2.52 Å
O ×4 at 0.9115 0.6748 0.7488; neighbours 1 U at 1.77 Å
O ×4 at 0.5868 0.8254 0.2452; neighbours 1 U at 1.77 Å
O ×4 at 0.1197 0.9449 0.7450; neighbours 1 P at 1.53 Å, 1 U at 2.19 Å
O ×4 at 0.3793 0.5540 0.2379; neighbours 1 P at 1.53 Å, 1 U at 2.19 Å
O ×4 at 0.2494 0.0749 0.8067; neighbours 1 U at 1.79 Å
O ×4 at 0.2492 0.8471 0.5759; neighbours 1 U at 1.78 Å
O ×4 at 0.1850 0.1150 0.3745; neighbours 1 O at 1.20 Å
O ×4 at 0.2204 0.4626 0.9029; neighbours 1 O at 1.20 Å, 1 U at 2.81 Å
O ×4 at 0.2512 0.9254 0.0062; neighbours 1 U at 1.83 Å
O ×4 at 0.2992 0.2182 0.0670
Volume 395.2 Å³ per formula unit, formation energy −2.220 eV/atom

---

CaMnF4
Space group I4/mcm (No. 140), 24 atoms in the conventional cell
Cell: a = 5.323 Å, c = 10.617 Å
Ca ×4 at 0.0000 0.0000 0.2500; neighbours 8 F at 2.33 Å
Mn ×4 at 0.0000 0.5000 0.0000; neighbours 8 F at 2.11–2.47 Å
F ×16 at 0.7793 0.2793 0.1227; neighbours 2 Mn at 2.11–2.47 Å, 2 Ca at 2.33 Å
Volume 75.2 Å³ per formula unit, formation energy −3.594 eV/atom

---

K2CuCPO7
Space group P-1 (No. 2), 24 atoms in the conventional cell
Cell: a = 4.999 Å, b = 8.134 Å, c = 8.721 Å, α = 94.65 °, β = 92.18 °, γ = 90.87 °
K ×2 at 0.7382 0.9787 0.3112; neighbours 8 O at 2.65–3.01 Å
K ×2 at 0.7374 0.5241 0.2009; neighbours 7 O at 2.61–2.77 Å
Cu ×2 at 0.1944 0.2930 0.3568; neighbours 5 O at 1.83–2.37 Å
P ×2 at 0.2892 0.7071 0.4200; neighbours 4 O at 1.51–1.59 Å
C ×2 at 0.2682 0.2212 0.1005; neighbours 3 O at 1.21–1.32 Å
O ×2 at 0.6873 0.7997 0.0354; neighbours 1 C at 1.21 Å, 2 K at 2.71–2.77 Å
O ×2 at 0.0334 0.2419 0.1609; neighbours 1 C at 1.31 Å, 1 Cu at 1.87 Å, 2 K at 2.76–3.00 Å
O ×2 at 0.4504 0.2345 0.2143; neighbours 1 C at 1.32 Å, 1 Cu at 1.86 Å, 2 K at 2.72–2.75 Å
O ×2 at 0.2283 0.8785 0.3764; neighbours 1 P at 1.51 Å, 3 K at 2.65–2.87 Å
O ×2 at 0.2374 0.5697 0.2934; neighbours 1 P at 1.52 Å, 1 Cu at 2.37 Å, 2 K at 2.61–2.68 Å
O ×2 at 0.8593 0.3298 0.4319; neighbours 1 P at 1.56 Å, 1 Cu at 1.84 Å, 2 K at 2.72–3.01 Å
O ×2 at 0.6003 0.7000 0.4640; neighbours 1 P at 1.59 Å, 1 Cu at 1.83 Å, 2 K at 2.72–2.81 Å
Volume 176.6 Å³ per formula unit, formation energy −1.856 eV/atom

---

CuCeTeO
Space group P4/nmm (No. 129), 8 atoms in the conventional cell, origin choice 2
Cell: a = 4.111 Å, c = 9.254 Å
Ce ×2 at 0.7500 0.7500 0.3739; neighbours 4 O at 2.36 Å, 5 Te at 3.41–4.12 Å, 4 Cu at 4.03 Å
Cu ×2 at 0.7500 0.2500 0.0000; neighbours 4 Te at 2.65 Å, 4 Cu at 2.91 Å, 4 Ce at 4.03 Å
Te ×2 at 0.7500 0.7500 0.8195; neighbours 4 Cu at 2.65 Å, 5 Ce at 3.41–4.12 Å
O ×2 at 0.7500 0.2500 0.5000; neighbours 4 Ce at 2.36 Å
Volume 78.2 Å³ per formula unit, formation energy −2.137 eV/atom

---

TlTiTaO5
Space group Pnma (No. 62), 32 atoms in the conventional cell
Cell: a = 6.399 Å, b = 3.798 Å, c = 18.701 Å
Ta ×4 at 0.2708 0.2500 0.8931; neighbours 6 O at 1.80–2.29 Å
Ti ×4 at 0.8179 0.2500 0.9671; neighbours 6 O at 1.76–2.23 Å
Tl ×4 at 0.2685 0.2500 0.1990; neighbours 6 O at 2.77–3.14 Å
O ×4 at 0.1446 0.2500 0.0080; neighbours 3 Ti at 1.97–2.23 Å, 1 Ta at 2.29 Å
O ×4 at 0.7400 0.2500 0.0786; neighbours 2 Ta at 1.97 Å, 1 Ti at 2.14 Å
O ×4 at 0.9628 0.2500 0.8812; neighbours 1 Ti at 1.86 Å, 1 Ta at 1.98 Å, 2 Tl at 2.84 Å
O ×4 at 0.3416 0.2500 0.8002; neighbours 1 Ta at 1.80 Å, 4 Tl at 2.77–3.14 Å
O ×4 at 0.5623 0.2500 0.9320; neighbours 1 Ti at 1.76 Å, 1 Ta at 2.00 Å
Volume 113.6 Å³ per formula unit, formation energy −2.738 eV/atom